## Crystal structure (computed, ±0.05 eV per atom)

MgBi
Space group P1 (No. 1), 6 atoms in the conventional cell
Cell: a = 4.298 Å, b = 5.946 Å, c = 6.680 Å, α = 98.09 °, β = 100.04 °, γ = 99.82 °
Mg ×1 at 0.9811 0.1610 0.0193; neighbours 5 Bi at 2.93–3.06 Å, 1 Mg at 3.50 Å
Mg ×1 at 0.4517 0.7960 0.2776; neighbours 6 Bi at 3.01–3.11 Å, 1 Mg at 3.50 Å
Mg ×1 at 0.2246 0.4721 0.6462; neighbours 6 Bi at 2.97–3.09 Å, 2 Mg at 3.50 Å
Bi ×1 at 0.5916 0.3162 0.3196; neighbours 6 Mg at 2.93–3.09 Å, 1 Bi at 3.46 Å
Bi ×1 at 0.0853 0.9526 0.6116; neighbours 5 Mg at 2.97–3.11 Å, 1 Bi at 3.40 Å
Bi ×1 at 0.8325 0.6354 0.9591; neighbours 6 Mg at 2.97–3.06 Å, 2 Bi at 3.40–3.46 Å
Volume 54.4 Å³ per formula unit, formation energy -0.38 eV per formula unit